# Crystal structure (computed, ±3 kJ/mol per atom)

CrSn2NbO6
Space group Fm-3m (No. 225), 40 atoms in the conventional cell
Cell: a = 7.862 Å
Nb ×4 at 0.5000 0.5000 0.5000; neighbours 6 O at 1.97 Å
Cr ×4 at 0.5000 0.0000 0.5000; neighbours 6 O at 1.96 Å
Sn ×8 at 0.7500 0.2500 0.7500; neighbours 12 O at 2.78 Å
O ×24 at 0.2494 0.0000 0.0000; neighbours 1 Cr at 1.96 Å, 1 Nb at 1.97 Å, 4 Sn at 2.78 Å
Volume 121.5 Å³ per formula unit, formation energy -1936 kJ/mol

# Crystal structure (±0.7 kcal/mol per atom)

### CrNb2Se4
Space group C2/m (No. 12), 14 atoms in the conventional cell
Cell: a = 13.604 Å, b = 3.478 Å, c = 6.285 Å, β = 115.08 °
Nb ×4 at 0.7428 0.0000 0.6802
Cr ×2 at 0.0000 0.0000 0.0000
Se ×4 at 0.6003 0.5000 0.4473
Se ×4 at 0.6362 0.0000 0.9762
Volume 134.7 Å³ per formula unit, formation energy -149 kcal/mol